Crystal structures (calculated, ±5 kJ/mol per atom)

LiAuSn
Space group P6_3/mmc (No. 194), 6 atoms in the conventional cell
Cell: a = 4.644 Å, c = 5.969 Å
Li ×2 at 0.0000 0.0000 0.0000; neighbours 2 Li at 2.98 Å, 6 Sn at 3.07 Å, 6 Au at 3.07 Å
Sn ×2 at 0.6667 0.3333 0.2500; neighbours 5 Au at 2.68–2.98 Å, 6 Li at 3.07 Å
Au ×2 at 0.3333 0.6667 0.2500; neighbours 5 Sn at 2.68–2.98 Å, 6 Li at 3.07 Å
Volume 55.8 Å³ per formula unit, formation energy −116 kJ/mol
Same arrangement of atoms: CrMnSb, MnNiGa

---

RbVI2O8
Space group P-1 (No. 2), 24 atoms in the conventional cell
Cell: a = 5.258 Å, b = 7.960 Å, c = 9.649 Å, α = 107.67 °, β = 90.20 °, γ = 91.71 °
Rb ×2 at 0.2666 0.8042 0.0842; neighbours 12 O at 2.91–3.64 Å
V ×2 at 0.7555 0.6298 0.3024; neighbours 5 O at 1.63–2.04 Å
I ×2 at 0.6819 0.1508 0.4391; neighbours 3 O at 1.80–1.85 Å
I ×2 at 0.7549 0.6355 0.7747; neighbours 3 O at 1.77–1.84 Å
O ×2 at 0.3042 0.7314 0.6938; neighbours 1 I at 1.80 Å, 1 Rb at 3.64 Å
O ×2 at 0.3767 0.0407 0.3848; neighbours 1 I at 1.80 Å, 1 Rb at 2.98 Å
O ×2 at 0.0854 0.3553 0.5483; neighbours 1 V at 1.63 Å
O ×2 at 0.2169 0.1656 0.0792; neighbours 1 I at 1.77 Å, 3 Rb at 2.91–3.18 Å
O ×2 at 0.5052 0.4705 0.1546; neighbours 1 I at 1.83 Å, 1 V at 2.04 Å, 2 Rb at 2.94–3.22 Å
O ×2 at 0.4208 0.6710 0.4006; neighbours 1 I at 1.85 Å, 1 V at 1.99 Å, 1 Rb at 3.62 Å
O ×2 at 0.9967 0.4862 0.1652; neighbours 1 I at 1.84 Å, 1 V at 1.96 Å, 2 Rb at 3.08–3.17 Å
O ×2 at 0.8037 0.8145 0.2655; neighbours 1 V at 1.63 Å, 2 Rb at 2.99–3.30 Å
Volume 192.3 Å³ per formula unit, formation energy −1414 kJ/mol

---

Mg6BCO8
Space group Cm (No. 8), 32 atoms in the conventional cell
Cell: a = 21.160 Å, b = 3.266 Å, c = 5.255 Å, β = 97.56 °
Mg ×2 at 0.0261 0.0000 0.0664; neighbours 4 O at 1.90–2.00 Å
Mg ×2 at 0.9762 0.5000 0.5465; neighbours 4 O at 1.99–2.03 Å
Mg ×2 at 0.8964 0.5000 0.0155; neighbours 4 O at 1.89–1.98 Å
Mg ×2 at 0.1639 0.5000 0.0521; neighbours 4 O at 2.00–2.14 Å
Mg ×2 at 0.8318 0.0000 0.4263; neighbours 5 O at 2.01–2.27 Å
Mg ×2 at 0.1119 0.0000 0.5980; neighbours 4 O at 1.98–2.10 Å
B ×2 at 0.7901 0.0000 0.8847; neighbours 3 O at 1.33–1.40 Å
C ×2 at 0.1884 0.5000 0.6584; neighbours 2 O at 1.37–1.43 Å
O ×2 at 0.8548 0.0000 0.8609; neighbours 1 B at 1.39 Å, 3 Mg at 1.98–2.27 Å
O ×2 at 0.1099 0.0000 0.9733; neighbours 4 Mg at 1.90–2.00 Å
O ×2 at 0.8839 0.5000 0.3787; neighbours 4 Mg at 1.96–2.03 Å
O ×2 at 0.1514 0.5000 0.4237; neighbours 1 C at 1.37 Å, 3 Mg at 2.00–2.10 Å
O ×2 at 0.7661 0.0000 0.1058; neighbours 1 B at 1.33 Å, 2 Mg at 2.04–2.14 Å
O ×2 at 0.9803 0.5000 0.9266; neighbours 4 Mg at 1.89–1.99 Å
O ×2 at 0.7550 0.0000 0.6394; neighbours 1 B at 1.40 Å, 1 C at 1.43 Å, 1 Mg at 2.09 Å
O ×2 at 0.0201 0.0000 0.4439; neighbours 4 Mg at 1.99–2.00 Å
Volume 180.0 Å³ per formula unit, formation energy −3844 kJ/mol

---

NaCd3V4O12
Space group P1 (No. 1), 20 atoms in the conventional cell
Cell: a = 5.256 Å, b = 5.292 Å, c = 7.551 Å, α = 89.71 °, β = 89.64 °, γ = 89.41 °
Na ×1 at 0.4858 0.4548 0.4935; neighbours 9 O at 2.31–2.98 Å
V ×1 at 0.9694 0.4760 0.7376; neighbours 6 O at 1.73–2.21 Å
V ×1 at 0.5028 0.9920 0.2591; neighbours 6 O at 1.76–2.04 Å
V ×1 at 0.9963 0.4911 0.2421; neighbours 6 O at 1.79–2.10 Å
V ×1 at 0.4901 0.9713 0.7446; neighbours 6 O at 1.69–2.13 Å
Cd ×1 at 0.0066 0.9660 0.4989; neighbours 8 O at 2.18–2.61 Å
Cd ×1 at 0.4982 0.5352 0.0064; neighbours 5 O at 2.20–2.60 Å
Cd ×1 at 0.0014 0.0271 0.0030; neighbours 5 O at 2.22–2.58 Å
O ×1 at 0.1938 0.2182 0.7085; neighbours 2 V at 1.81–2.04 Å, 1 Cd at 2.31 Å, 1 Na at 2.56 Å
O ×1 at 0.3012 0.7328 0.2913; neighbours 2 V at 1.76–2.10 Å, 1 Na at 2.32 Å, 2 Cd at 2.52–2.60 Å
O ×1 at 0.8106 0.7908 0.2159; neighbours 2 V at 1.86–1.95 Å, 2 Cd at 2.27–2.56 Å
O ×1 at 0.7005 0.3057 0.7903; neighbours 2 V at 1.73–2.13 Å, 1 Cd at 2.29 Å, 1 Na at 2.63 Å
O ×1 at 0.8141 0.7979 0.7960; neighbours 2 V at 1.93–1.97 Å, 2 Cd at 2.22–2.61 Å
O ×1 at 0.6992 0.2922 0.2009; neighbours 2 V at 1.92–1.95 Å, 2 Cd at 2.21–2.58 Å, 1 Na at 2.62 Å
O ×1 at 0.1978 0.2277 0.2987; neighbours 2 V at 1.79–2.04 Å, 1 Cd at 2.28 Å, 1 Na at 2.45 Å
O ×1 at 0.3062 0.7178 0.7050; neighbours 2 V at 1.69–2.21 Å, 1 Na at 2.31 Å, 1 Cd at 2.57 Å
O ×1 at 0.5962 0.0281 0.5024; neighbours 2 V at 1.92–1.93 Å, 1 Cd at 2.18 Å, 1 Na at 2.33 Å
O ×1 at 0.9221 0.5249 0.5114; neighbours 2 V at 1.75–2.08 Å, 2 Na at 2.33–2.98 Å, 1 Cd at 2.38 Å
O ×1 at 0.4217 0.9762 0.9981; neighbours 2 V at 1.95–2.02 Å, 2 Cd at 2.22–2.37 Å
O ×1 at 0.0859 0.4742 0.9962; neighbours 2 V at 1.92–2.05 Å, 2 Cd at 2.20–2.41 Å
Volume 210.0 Å³ per formula unit, formation energy −4050 kJ/mol